## Crystal structures of KMo2P3O13 (computed, machine-learned potential, ±7 meV/atom)

a) C2/c, 264.7 Å³ per formula unit, relative energy 0 meV/atom; a = 10.750 Å, b = 14.004 Å, c = 8.774 Å, β = 126.7 °
   K: 6 O at 2.70–2.93 Å
   Mo: 6 O at 1.66–2.27 Å
   P: 4 O at 1.49–1.60 Å
   O: 0 to 2 P at 1.49–1.60 Å, 0 to 1 Mo at 1.66–2.27 Å, 0 to 1 K at 2.70–2.93 Å

b) P2_1/c, 274.6 Å³ per formula unit, relative energy 10 meV/atom; a = 9.656 Å, b = 18.557 Å, c = 6.389 Å, β = 106.4 °
   K: 9 O at 2.79–3.54 Å
   Mo: 6 O at 1.66–2.17 Å
   P: 4 O at 1.49–1.60 Å
   O: 0 to 2 P at 1.49–1.60 Å, 0 to 1 Mo at 1.66–2.17 Å, 0 to 2 K at 2.79–3.54 Å

## Crystal structures of Mg14LaMo (±2 kcal/mol)

1) Amm2, 365.5 Å³ per formula unit, energy above the lowest 0.0 kcal/mol; a = 10.379 Å, b = 6.133 Å, c = 11.484 Å
   La: 2 Mo at 3.08 Å, 14 Mg at 3.23–4.17 Å
   Mg: 8 to 12 Mg at 2.98–3.41 Å, 0 to 2 Mo at 2.96–3.47 Å, 0 to 2 La at 3.23–4.17 Å
   Mo: 10 Mg at 2.96–3.47 Å, 2 La at 3.08 Å
2) P-6m2, 367.0 Å³ per formula unit, energy above the lowest 7.0 kcal/mol; a = 6.461 Å, c = 10.151 Å
   La: 12 Mg at 3.23–3.29 Å
   Mg: 10 to 12 Mg at 3.02–3.41 Å, 0 to 2 La at 3.23–3.29 Å, 0 to 2 Mo at 2.96–3.23 Å
   Mo: 12 Mg at 2.96–3.23 Å

## Crystal structures of LaMoN3 (±7 meV/atom)

a) C2/c, 80.2 Å³ per formula unit, relative energy 57 meV/atom
   La: 8 N at 2.54–2.92 Å
   La: 6 N at 2.43–2.55 Å
   Mo: 4 N at 1.76–1.97 Å
   N: 1 Mo at 1.76 Å, 2 La at 2.43–2.54 Å
   N: 1 Mo at 1.82 Å, 3 La at 2.47–2.59 Å
   N: 2 Mo at 1.92–1.97 Å, 2 La at 2.78–2.92 Å
b) Ama2, 80.4 Å³ per formula unit, relative energy 65 meV/atom
   La: 7 N at 2.43–2.90 Å
   Mo: 5 N at 1.78–2.08 Å
   N: 1 Mo at 1.78 Å, 3 La at 2.57–2.90 Å
   N: 3 Mo at 2.07 Å, 1 La at 2.72 Å
   N: 1 Mo at 1.82 Å, 3 La at 2.43–2.46 Å
c) R3m, 64.6 Å³ per formula unit, relative energy 21 meV/atom
   La: 12 N at 2.59–3.12 Å
   Mo: 6 N at 1.84–2.22 Å
   N: 2 Mo at 1.84–2.22 Å, 4 La at 2.59–3.12 Å
d) P2_1/m, 83.6 Å³ per formula unit, relative energy 81 meV/atom
   La: 6 N at 2.45–2.52 Å
   Mo: 5 N at 1.77–2.08 Å
   N: 1 Mo at 1.84 Å, 3 La at 2.45–2.50 Å
   N: 1 Mo at 1.77 Å, 2 La at 2.51 Å
   N: 3 Mo at 2.07 Å, 1 La at 2.52 Å
e) R3c, 64.5 Å³ per formula unit, relative energy 0 meV/atom
   La: 12 N at 2.55–3.15 Å
   Mo: 6 N at 1.85–2.24 Å
   N: 2 Mo at 1.85–2.24 Å, 4 La at 2.55–3.15 Å

## Crystal structures of Mg6LaMo (±1.2 kcal/mol)

a) Amm2, 182.2 Å³ per formula unit, energy above the lowest 0.0 kcal/mol; a = 5.002 Å, b = 6.355 Å, c = 11.462 Å
   La (0.000, 0.500, 0.300): 2 Mo at 2.83 Å, 14 Mg at 3.06–4.28 Å, 2 La at 5.00 Å
   Mg (0.000, 0.256, 0.070): 8 Mg at 2.96–3.45 Å, 2 La at 3.06–3.50 Å, 2 Mo at 3.22 Å
   Mg (0.000, 0.000, 0.336): 10 Mg at 3.10–3.45 Å, 2 La at 3.20 Å
   Mg (0.500, 0.756, 0.431): 8 Mg at 2.96–3.30 Å, 2 Mo at 3.27–3.29 Å, 2 La at 3.34 Å
   Mg (0.500, 0.000, 0.177): 10 Mg at 3.10–3.30 Å, 2 Mo at 3.18 Å, 4 La at 4.28 Å
   Mo (0.500, 0.500, 0.184): 2 La at 2.83 Å, 10 Mg at 3.18–3.29 Å

b) Amm2, 183.4 Å³ per formula unit, energy above the lowest 1.1 kcal/mol; a = 5.122 Å, b = 6.007 Å, c = 11.919 Å
   La (0.500, 0.000, 0.180): 2 Mo at 3.01 Å, 14 Mg at 3.23–4.20 Å, 2 La at 5.12 Å
   Mg (0.500, 0.252, 0.428): 8 Mg at 2.98–3.33 Å, 2 Mo at 3.17–3.50 Å, 2 La at 3.32–3.35 Å
   Mg (0.000, 0.737, 0.080): 6 Mg at 2.85–3.16 Å, 2 Mo at 3.09 Å, 2 La at 3.23 Å
   Mg (0.000, 0.000, 0.345): 8 Mg at 3.05–3.14 Å, 2 La at 3.23 Å
   Mg (0.000, 0.500, 0.301): 8 Mg at 2.99–3.33 Å, 2 Mo at 3.05 Å, 4 La at 4.20 Å
   Mo (0.500, 0.500, 0.162): 2 La at 3.01 Å, 10 Mg at 3.05–3.50 Å

## Relaxed crystal structure (±0.7 kcal/mol per atom)

La2Mo4O15
Space group P2_1/c (No. 14), 84 atoms in the conventional cell
Cell: a = 9.000 Å, b = 12.729 Å, c = 13.874 Å, β = 130.16 °
La ×4; neighbours 9 O at 2.36–3.03 Å
La ×4; neighbours 9 O at 2.41–2.69 Å
Mo ×4; neighbours 4 O at 1.73–1.81 Å
Mo ×4; neighbours 4 O at 1.74–1.82 Å
Mo ×4; neighbours 5 O at 1.71–2.49 Å
Mo ×4; neighbours 6 O at 1.73–2.36 Å
O ×4; neighbours 1 Mo at 1.82 Å, 2 La at 2.50–2.58 Å
O ×4; neighbours 1 Mo at 1.77 Å, 2 La at 2.54–2.63 Å
O ×4; neighbours 3 Mo at 1.84–2.49 Å, 1 La at 2.54 Å
O ×4; neighbours 2 Mo at 1.81–2.36 Å, 1 La at 2.58 Å
O ×4; neighbours 2 Mo at 1.81–2.12 Å
O ×4; neighbours 1 Mo at 1.79 Å, 2 La at 2.52–2.68 Å
O ×4; neighbours 1 Mo at 1.71 Å, 1 La at 2.62 Å
O ×4; neighbours 1 Mo at 1.73 Å, 1 La at 2.52 Å
O ×4; neighbours 1 Mo at 1.74 Å, 1 La at 2.49 Å
O ×4; neighbours 1 Mo at 1.75 Å, 1 La at 2.46 Å
O ×4; neighbours 1 Mo at 1.76 Å, 2 La at 2.69–3.03 Å
O ×4; neighbours 1 Mo at 1.74 Å, 1 La at 2.41 Å
O ×4; neighbours 1 Mo at 1.75 Å, 1 La at 2.36 Å
O ×4; neighbours 1 Mo at 1.73 Å, 1 La at 2.43 Å
O ×4; neighbours 1 Mo at 1.74 Å, 1 La at 2.51 Å
Volume 303.7 Å³ per formula unit, formation energy -1219 kcal/mol

## Crystal structures of La2Mo4O15 (±7 meV/atom)

a) P2_1/c, 303.7 Å³ per formula unit, energy above the lowest 0 meV/atom
   La: 9 O at 2.36–3.03 Å
   Mo: 4 to 6 O at 1.71–2.49 Å
   O: 1 to 3 Mo at 1.71–2.49 Å, 0 to 2 La at 2.36–3.03 Å
b) P2_1/c, 299.2 Å³ per formula unit, energy above the lowest 5 meV/atom
   La: 9 to 10 O at 2.34–3.28 Å
   Mo: 4 to 6 O at 1.71–2.56 Å
   O: 1 to 3 Mo at 1.71–2.56 Å, 0 to 2 La at 2.34–3.28 Å

## Crystal structures of ZnLaFeMoO6 (±1.5 kcal/mol)

A) Pc, 118.1 Å³ per formula unit, relative energy 0.0 kcal/mol
   La: 10 O at 2.39–3.40 Å
   Zn: 4 O at 1.96–2.30 Å
   Fe: 6 O at 1.90–2.24 Å
   Mo: 6 O at 1.88–2.15 Å
   O: 0 to 1 Zn at 1.96–2.30 Å, 1 Mo at 1.88–2.15 Å, 1 Fe at 1.90–2.24 Å, 1 to 2 La at 2.39–3.40 Å

B) Pc, 119.9 Å³ per formula unit, relative energy 0.3 kcal/mol
   La: 9 O at 2.38–3.08 Å
   Zn: 4 O at 1.95–2.25 Å
   Fe: 6 O at 1.98–2.28 Å
   Mo: 6 O at 1.80–2.14 Å
   O: 0 to 1 Zn at 1.95–2.25 Å, 1 Mo at 1.80–2.14 Å, 1 Fe at 1.98–2.28 Å, 1 to 2 La at 2.38–3.08 Å

## Crystal structures of MgLaCrMoO6 (±6 kJ/mol)

a) Pc, 112.5 Å³ per formula unit, energy above the lowest 0.0 kJ/mol
   La: 12 O at 2.32–3.30 Å
   Mg: 6 O at 2.11–2.38 Å
   Cr: 6 O at 1.94–2.03 Å
   Mo: 6 O at 1.95–2.10 Å
   O: 1 Cr at 1.94–2.03 Å, 1 Mo at 1.95–2.10 Å, 1 Mg at 2.11–2.38 Å, 2 La at 2.32–3.30 Å

b) Cm, 112.9 Å³ per formula unit, energy above the lowest 12.2 kJ/mol
   La: 12 O at 2.28–3.05 Å
   Mg: 5 O at 2.14–2.16 Å
   Cr: 6 O at 1.96–2.04 Å
   Mo: 6 O at 1.97–2.03 Å
   O: 1 Cr at 1.96–2.04 Å, 1 Mo at 1.97–2.03 Å, 2 La at 2.28–3.05 Å, 0 to 1 Mg at 2.14–2.16 Å

## Crystal structures of MgLa2MoO6

a) P1, 143.1 Å³ per formula unit, relative energy 269.3 kJ/mol
   La: 6 O at 2.31–2.65 Å
   Mg: 6 O at 2.08–2.18 Å
   Mo: 6 O at 1.99–2.16 Å
   O: 1 Mo at 1.99–2.16 Å, 1 Mg at 2.08–2.18 Å, 2 La at 2.31–2.65 Å

b) C2/m, 138.4 Å³ per formula unit, relative energy 198.7 kJ/mol
   La: 7 O at 2.31–2.65 Å
   Mg: 6 O at 1.95–2.19 Å
   Mo: 6 O at 1.85–2.20 Å
   O: 0 to 2 Mo at 1.85–2.20 Å, 0 to 2 Mg at 1.95–2.19 Å, 1 to 4 La at 2.31–2.65 Å

c) P-1, 124.3 Å³ per formula unit, relative energy 0.0 kJ/mol
   La: 12 O at 2.39–3.30 Å
   Mg: 6 O at 2.03–2.08 Å
   Mo: 6 O at 1.99–2.06 Å
   O: 1 Mo at 1.99–2.06 Å, 1 Mg at 2.03–2.08 Å, 4 La at 2.39–3.30 Å

d) I-42m, 158.0 Å³ per formula unit, relative energy 312.4 kJ/mol
   La: 6 O at 2.42–2.51 Å
   Mg: 4 O at 1.93 Å
   Mo: 4 O at 1.92 Å
   O: 0 to 1 Mo at 1.92 Å, 0 to 1 Mg at 1.93 Å, 1 to 4 La at 2.42–2.51 Å

e) Pm, 152.5 Å³ per formula unit, relative energy 266.5 kJ/mol
   La: 7 O at 2.35–2.59 Å
   Mg: 5 O at 1.97–2.07 Å
   Mo: 4 O at 1.80–2.06 Å
   O: 0 to 1 Mo at 1.80–2.06 Å, 2 to 4 La at 2.35–2.59 Å, 0 to 2 Mg at 1.97–2.07 Å

## Relaxed crystal structure (±3 kJ/mol per atom)

LaMoClO4
Space group P2_1/c (No. 14), 56 atoms in the conventional cell
Cell: a = 19.133 Å, b = 5.785 Å, c = 7.957 Å, β = 90.03 °
La ×4 at 0.3968 0.3024 0.3730
La ×4 at 0.8969 0.3010 0.3775
Mo ×4 at 0.6791 0.2517 0.4122
Mo ×4 at 0.1789 0.2439 0.3389
Cl ×4 at 0.5125 0.2406 0.1246
Cl ×4 at 0.0126 0.2418 0.1268
O ×4 at 0.7684 0.2314 0.3748
O ×4 at 0.6729 0.1840 0.1293
O ×4 at 0.3647 0.0110 0.1546
O ×4 at 0.3676 0.4809 0.0972
O ×4 at 0.2683 0.2397 0.3795
O ×4 at 0.1731 0.1820 0.1214
O ×4 at 0.8646 0.0202 0.1524
O ×4 at 0.8680 0.4902 0.0959
Volume 110.1 Å³ per formula unit, formation energy -1838 kJ/mol